Relaxed crystal structures (computed, ±0.03 eV/atom)

Na7Zn2Ti2SiP5O24
Space group P1 (No. 1), 123 atoms in the conventional cell
Cell: a = 8.824 Å, b = 8.824 Å, c = 21.246 Å, α = 89.92 °, β = 89.50 °, γ = 60.04 °
Na: neighbours 6 to 10 O at 2.21–3.05 Å
Ti: neighbours 6 O at 1.80–2.16 Å
Zn: neighbours 5 to 6 O at 1.92–2.34 Å
Si: neighbours 4 O at 1.56–1.70 Å
P: neighbours 4 O at 1.49–1.59 Å
O: neighbours 0 to 1 P at 1.49–1.59 Å, 0 to 1 Ti at 1.80–2.16 Å, 0 to 4 Na at 2.21–3.05 Å, 0 to 1 Si at 1.56–1.70 Å, 0 to 1 Zn at 1.92–2.34 Å
Volume 477.7 Å³ per formula unit, formation energy -2.615 eV/atom

Na5ZnTi3SiP5O24
Space group P1 (No. 1), 117 atoms in the conventional cell
Cell: a = 8.674 Å, b = 8.705 Å, c = 21.481 Å, α = 90.44 °, β = 90.09 °, γ = 119.84 °
Na: neighbours 6 to 8 O at 2.24–3.03 Å
Ti: neighbours 6 O at 1.80–2.12 Å
Zn: neighbours 6 O at 1.94–2.29 Å
Si: neighbours 4 O at 1.59–1.66 Å
P: neighbours 4 O at 1.49–1.58 Å
O: neighbours 0 to 1 P at 1.49–1.58 Å, 0 to 1 Zn at 1.94–2.29 Å, 0 to 3 Na at 2.24–3.03 Å, 0 to 1 Ti at 1.80–2.12 Å, 0 to 1 Si at 1.59–1.66 Å
Volume 469.0 Å³ per formula unit, formation energy -2.732 eV/atom

Na5Zr2Ti2Si3P3O24
Space group P1 (No. 1), 117 atoms in the conventional cell
Cell: a = 8.850 Å, b = 8.851 Å, c = 21.933 Å, α = 89.95 °, β = 89.76 °, γ = 60.13 °
Na: neighbours 6 to 8 O at 2.31–3.02 Å
Zr: neighbours 6 O at 1.96–2.19 Å
Ti: neighbours 6 O at 1.79–2.18 Å
Si: neighbours 4 O at 1.60–1.65 Å
P: neighbours 4 O at 1.51–1.56 Å
O: neighbours 0 to 1 P at 1.51–1.56 Å, 0 to 1 Zr at 1.96–2.19 Å, 0 to 3 Na at 2.31–3.02 Å, 0 to 1 Si at 1.60–1.65 Å, 0 to 1 Ti at 1.79–2.18 Å
Volume 496.6 Å³ per formula unit, formation energy -2.971 eV/atom

Na2ZrTiSiP2O12
Space group P1 (No. 1), 114 atoms in the conventional cell
Cell: a = 8.757 Å, b = 8.778 Å, c = 22.028 Å, α = 89.82 °, β = 89.75 °, γ = 60.27 °
Na: neighbours 6 to 8 O at 2.29–3.04 Å
Zr: neighbours 6 O at 1.94–2.18 Å
Ti: neighbours 6 O at 1.79–2.11 Å
Si: neighbours 4 O at 1.60–1.66 Å
P: neighbours 4 O at 1.51–1.55 Å
O: neighbours 0 to 1 P at 1.51–1.55 Å, 0 to 1 Zr at 1.94–2.18 Å, 0 to 2 Na at 2.29–3.04 Å, 0 to 1 Si at 1.60–1.66 Å, 0 to 1 Ti at 1.79–2.11 Å
Volume 245.1 Å³ per formula unit, formation energy -2.964 eV/atom

Na3ZrTiSi2PO12
Space group P1 (No. 1), 80 atoms in the conventional cell
Cell: a = 8.900 Å, b = 8.937 Å, c = 12.647 Å, α = 90.03 °, β = 90.61 °, γ = 90.13 °
Na: neighbours 6 to 8 O at 2.27–3.02 Å
Zr: neighbours 6 O at 1.94–2.23 Å
Ti: neighbours 6 O at 1.78–2.17 Å
Si: neighbours 4 O at 1.60–1.66 Å
P: neighbours 4 O at 1.52–1.55 Å
O: neighbours 0 to 1 Si at 1.60–1.66 Å, 0 to 1 Ti at 1.78–2.17 Å, 0 to 3 Na at 2.27–3.02 Å, 0 to 1 Zr at 1.94–2.23 Å, 0 to 1 P at 1.52–1.55 Å
Volume 251.5 Å³ per formula unit, formation energy -2.992 eV/atom

Na7Y4SiP5O24
Space group P1 (No. 1), 123 atoms in the conventional cell
Cell: a = 9.194 Å, b = 9.201 Å, c = 22.165 Å, α = 90.07 °, β = 90.28 °, γ = 119.73 °
Na: neighbours 6 to 8 O at 2.23–3.05 Å
Y: neighbours 6 to 7 O at 2.12–2.74 Å
Si: neighbours 4 O at 1.62–1.64 Å
P: neighbours 4 O at 1.52–1.57 Å
O: neighbours 0 to 1 P at 1.52–1.57 Å, 1 to 2 Y at 2.12–2.74 Å, 1 to 3 Na at 2.23–3.05 Å, 0 to 1 Si at 1.62–1.64 Å
Volume 542.7 Å³ per formula unit, formation energy -3.029 eV/atom